## Lowest-energy products of mixtures of solids, 0 K (calculated)

Be3N2 + YN: no products of lower energy found
15 CrTe3 + 7 HfTe2 = 3 Cr5Te8 + 7 HfTe5   -1.09 ± 1.2 eV
SnO2 + Th = Sn + ThO2   -6.80 ± 0.08 eV


AlBr3 + TcBr4: no products of lower energy found
MgCl2 + HgCl2: no products of lower energy found
GaI3 + SbI3: no products of lower energy found


ThCl4 + RhCl3: no products of lower energy found
HgCl2 + FeCl2: no products of lower energy found
20 GeSe + 20 CeSe2 ⟶ 9 Ge + 2 Ce10Se19 + 11 GeSe2   -0.34 ± 1.5 eV
3 HfS2 + 4 Y ⟶ Hf2S + HfS + 4 YS   -9.42 ± 0.4 eV
CuBr2 + Sr ⟶ Cu + SrBr2   -6.07 ± 0.08 eV
UF6 + Xe: no products of lower energy found
BeO + Hg: no products of lower energy found
SnCl4 + MoCl4: no products of lower energy found


2 Rh2O3 + 3 Mo -> 4 Rh + 3 MoO2   -937 ± 20 kJ/mol
SrF2 + Cs: no products of lower energy found
CeO2 + Tm2O3: no products of lower energy found
5 BiF3 + 3 Nb -> 5 Bi + 3 NbF5   -918 ± 40 kJ/mol


B2O3 + V2O5: no products of lower energy found
AlCl3 + Tb ⟶ Al + TbCl3   -72 ± 2 kcal/mol
SnF4 + 2 Zn ⟶ Sn + 2 ZnF2   -72 ± 3 kcal/mol
TlBr3 + InBr3: no products of lower energy found
Li2Te + Dy2Te3: no products of lower energy found
2 TaI5 + 5 Pb ⟶ 2 Ta + 5 PbI2   -69 ± 8 kcal/mol


Tl2O + Sm2O3: no products of lower energy found

DyCl3 + Rh: no products of lower energy found

Tb2O3 + NiO: no products of lower energy found

CuO + MgO: no products of lower energy found